# Crystal structures (calculated, machine-learned potential, ±0.05 eV per atom)

Dy2CuZnSi2
Space group Pmm2 (No. 25), 6 atoms in the conventional cell
Cell: a = 3.958 Å, b = 4.076 Å, c = 7.068 Å
Dy ×1; neighbours 2 Cu at 3.04 Å, 6 Si at 3.08–3.14 Å, 4 Zn at 3.09 Å, 8 Dy at 3.96–4.14 Å
Dy ×1; neighbours 6 Si at 3.02–3.07 Å, 4 Cu at 3.07 Å, 2 Zn at 3.11 Å, 8 Dy at 3.96–4.14 Å
Zn ×1; neighbours 3 Si at 2.38 Å, 6 Dy at 3.09–3.11 Å
Cu ×1; neighbours 3 Si at 2.32 Å, 6 Dy at 3.04–3.07 Å
Si ×1; neighbours 2 Cu at 2.33 Å, 1 Zn at 2.39 Å, 6 Dy at 3.02–3.08 Å
Si ×1; neighbours 1 Cu at 2.32 Å, 2 Zn at 2.38 Å, 6 Dy at 3.07–3.14 Å
Volume 114.0 Å³ per formula unit, formation energy -4.01 eV per formula unit

---

DyCu5Sn
Space group Pnma (No. 62), 28 atoms in the conventional cell
Cell: a = 8.167 Å, b = 4.959 Å, c = 10.489 Å
Dy ×4; neighbours 15 Cu at 2.86–3.38 Å, 4 Sn at 3.26–3.38 Å
Cu ×4; neighbours 7 Cu at 2.48–2.59 Å, 2 Sn at 2.79 Å, 3 Dy at 3.18–3.38 Å
Cu ×8; neighbours 7 Cu at 2.47–2.54 Å, 2 Sn at 2.73–2.76 Å, 3 Dy at 3.20–3.26 Å
Cu ×4; neighbours 8 Cu at 2.48–3.04 Å, 1 Sn at 2.81 Å, 3 Dy at 2.86 Å
Cu ×4; neighbours 5 Cu at 2.54–3.04 Å, 3 Sn at 2.60–2.99 Å, 3 Dy at 2.95–3.03 Å
Sn ×4; neighbours 10 Cu at 2.60–2.99 Å, 4 Dy at 3.26–3.38 Å
Volume 106.2 Å³ per formula unit, formation energy -2.15 eV per formula unit

---

DyCu3Te3
Space group R-3 (No. 148), 42 atoms in the conventional cell
Cell: a = 7.388 Å, c = 20.802 Å
Dy ×6; neighbours 6 Te at 3.03 Å, 6 Cu at 3.46–3.62 Å, 3 Dy at 4.27 Å
Cu ×18; neighbours 4 Te at 2.59–2.71 Å, 3 Cu at 2.86–3.26 Å, 2 Dy at 3.46–3.62 Å
Te ×18; neighbours 4 Cu at 2.59–2.71 Å, 2 Dy at 3.03 Å
Volume 163.9 Å³ per formula unit, formation energy -4.89 eV per formula unit

---

DyCuTe2
Space group P2/m (No. 10), 8 atoms in the conventional cell
Cell: a = 6.836 Å, b = 4.309 Å, c = 7.467 Å, β = 90.71 °
Dy ×1; neighbours 6 Te at 3.07–3.11 Å, 4 Cu at 3.46 Å, 6 Dy at 4.31 Å
Dy ×1; neighbours 6 Te at 3.01–3.05 Å, 2 Cu at 3.49 Å, 6 Dy at 4.31 Å
Cu ×2; neighbours 4 Te at 2.59–2.66 Å, 1 Cu at 3.09 Å, 3 Dy at 3.46–3.49 Å
Te ×2; neighbours 2 Cu at 2.59–2.66 Å, 3 Dy at 3.01–3.07 Å
Te ×2; neighbours 2 Cu at 2.60 Å, 3 Dy at 3.05–3.11 Å
Volume 110.0 Å³ per formula unit, formation energy -4.40 eV per formula unit

---

DyTmCu2
Space group Fm-3m (No. 225), 16 atoms in the conventional cell
Cell: a = 6.842 Å
Dy ×4; neighbours 8 Cu at 2.96 Å, 6 Tm at 3.42 Å
Tm ×4; neighbours 8 Cu at 2.96 Å, 6 Dy at 3.42 Å
Cu ×8; neighbours 4 Tm at 2.96 Å, 4 Dy at 2.96 Å
Volume 80.1 Å³ per formula unit, formation energy -0.99 eV per formula unit

---

Er2Fe3Cu
Space group R-3m (No. 166), 18 atoms in the conventional cell
Cell: a = 5.068 Å, c = 12.958 Å
Er ×6; neighbours 3 Cu at 2.98 Å, 9 Fe at 2.99–3.10 Å, 4 Er at 3.14–3.18 Å
Fe ×9; neighbours 4 Fe at 2.53 Å, 2 Cu at 2.61 Å, 6 Er at 2.99–3.10 Å
Cu ×3; neighbours 6 Fe at 2.61 Å, 6 Er at 2.98 Å
Volume 96.1 Å³ per formula unit, formation energy -0.46 eV per formula unit